Relaxed crystal structure (computed, ±1.2 kcal/mol per atom)

### Mg6ZnSb
Space group Amm2 (No. 38), 16 atoms in the conventional cell
Cell: a = 5.147 Å, b = 6.140 Å, c = 10.961 Å
Mg ×4 at 0.0000 0.2505 0.0862; neighbours 1 Zn at 2.87 Å, 8 Mg at 3.06–3.25 Å, 2 Sb at 3.09 Å
Mg ×2 at 0.0000 0.0000 0.3325; neighbours 2 Zn at 3.09 Å, 10 Mg at 3.11–3.18 Å
Mg ×4 at 0.5000 0.7437 0.4055; neighbours 8 Mg at 2.99–3.25 Å, 2 Zn at 3.01 Å, 2 Sb at 3.11–3.17 Å
Mg ×2 at 0.5000 0.0000 0.1622; neighbours 2 Sb at 3.07 Å, 10 Mg at 3.10–3.19 Å
Zn ×2 at 0.0000 0.5000 0.3655; neighbours 8 Mg at 2.87–3.09 Å
Sb ×2 at 0.5000 0.5000 0.1564; neighbours 10 Mg at 3.07–3.17 Å
Volume 173.2 Å³ per formula unit, formation energy -12 kcal/mol